Crystal structures (computed, ±5 kJ/mol per atom)

NiZr3O
Space group Cmcm (No. 63), 20 atoms in the conventional cell
Cell: a = 3.326 Å, b = 10.909 Å, c = 8.747 Å
Zr ×4 at 0.0000 0.0641 0.7500; neighbours 2 O at 2.30 Å, 3 Ni at 2.67–3.37 Å, 10 Zr at 3.20–3.33 Å
Zr ×8 at 0.0000 0.3654 0.5590; neighbours 2 O at 2.28 Å, 3 Ni at 2.65–3.01 Å, 7 Zr at 3.11–3.27 Å
Ni ×4 at 0.5000 0.2551 0.7500; neighbours 9 Zr at 2.65–3.37 Å
O ×4 at 0.0000 0.0000 0.0000; neighbours 6 Zr at 2.28–2.30 Å
Volume 79.3 Å³ per formula unit, formation energy -682 kJ/mol

---

Ta2OsNi
Space group I4/mmm (No. 139), 8 atoms in the conventional cell
Cell: a = 4.094 Å, c = 7.203 Å
Ta ×4 at 0.5000 0.0000 0.2500; neighbours 4 Os at 2.73 Å, 4 Ni at 2.73 Å, 10 Ta at 2.90–4.09 Å
Ni ×2 at 0.5000 0.5000 0.5000; neighbours 8 Ta at 2.73 Å, 4 Os at 2.90 Å
Os ×2 at 0.0000 0.0000 0.5000; neighbours 8 Ta at 2.73 Å, 4 Ni at 2.90 Å
Volume 60.4 Å³ per formula unit, formation energy -99 kJ/mol

---

Tm2OsNi
Space group Fm-3m (No. 225), 16 atoms in the conventional cell
Cell: a = 6.656 Å
Tm ×8 at 0.7500 0.2500 0.7500; neighbours 4 Os at 2.88 Å, 4 Ni at 2.88 Å, 18 Tm at 3.33–4.71 Å
Ni ×4 at 0.5000 0.0000 0.0000; neighbours 8 Tm at 2.88 Å, 6 Os at 3.33 Å
Os ×4 at 0.5000 0.5000 0.0000; neighbours 8 Tm at 2.88 Å, 6 Ni at 3.33 Å
Volume 73.7 Å³ per formula unit, formation energy -129 kJ/mol

---

NiP
Space group Cmc2_1 (No. 36), 56 atoms in the conventional cell
Cell: a = 23.868 Å, b = 5.955 Å, c = 4.905 Å
Ni ×8 at 0.9379 0.0546 0.4213; neighbours 5 P at 2.24–2.36 Å, 4 Ni at 2.54–2.96 Å
Ni ×8 at 0.6485 0.0566 0.4110; neighbours 6 P at 2.24–2.86 Å, 3 Ni at 2.54–2.68 Å
Ni ×8 at 0.7064 0.4416 0.3841; neighbours 5 P at 2.24–2.32 Å, 3 Ni at 2.55–2.68 Å
Ni ×4 at 0.0000 0.5533 0.8950; neighbours 6 P at 2.27–2.37 Å, 4 Ni at 2.53–2.77 Å
P ×8 at 0.9315 0.3145 0.0913; neighbours 6 Ni at 2.24–2.86 Å, 1 P at 2.51 Å
P ×8 at 0.6450 0.3084 0.0690; neighbours 5 Ni at 2.25–2.31 Å, 1 P at 2.40 Å
P ×8 at 0.7891 0.3077 0.2262; neighbours 5 Ni at 2.24–2.32 Å, 1 P at 2.40 Å
P ×4 at 0.5000 0.3109 0.2358; neighbours 6 Ni at 2.27–2.31 Å, 2 P at 2.51 Å
Volume 24.9 Å³ per formula unit, formation energy -86 kJ/mol

---

Crystal structures (±0.05 eV/atom)

### NiP4
Space group C2/c (No. 15), 40 atoms in the conventional cell
Cell: a = 5.203 Å, b = 10.530 Å, c = 11.216 Å, β = 93.08 °
Ni ×4 at 0.2500 0.2500 0.5000; neighbours 6 P at 2.28–2.41 Å
Ni ×4 at 0.5000 0.4187 0.7500; neighbours 6 P at 2.26–2.36 Å
P ×8 at 0.3090 0.2428 0.2884; neighbours 2 P at 2.21 Å, 2 Ni at 2.36–2.41 Å
P ×8 at 0.3054 0.0690 0.7846; neighbours 3 P at 2.21–2.25 Å, 1 Ni at 2.26 Å
P ×8 at 0.4346 0.1004 0.9768; neighbours 3 P at 2.21–2.27 Å, 1 Ni at 2.28 Å
P ×8 at 0.4540 0.4092 0.9541; neighbours 2 P at 2.21 Å, 2 Ni at 2.32 Å
Volume 76.7 Å³ per formula unit, formation energy -0.189 eV/atom

### NiP
Space group Pnma (No. 62), 40 atoms in the conventional cell
Cell: a = 4.919 Å, b = 16.984 Å, c = 5.940 Å
Ni ×8 at 0.0224 0.6632 0.6942; neighbours 5 P at 2.25–2.35 Å, 4 Ni at 2.55–2.95 Å
Ni ×4 at 0.5050 0.2500 0.8041; neighbours 6 P at 2.27–2.37 Å, 4 Ni at 2.54–2.75 Å
Ni ×8 at 0.4861 0.0406 0.6923; neighbours 6 P at 2.24–2.89 Å, 3 Ni at 2.55–2.67 Å
P ×8 at 0.3293 0.0464 0.0581; neighbours 5 Ni at 2.25–2.31 Å, 1 P at 2.40 Å
P ×8 at 0.3098 0.1538 0.5638; neighbours 6 Ni at 2.24–2.89 Å, 1 P at 2.49 Å
P ×4 at 0.3376 0.7500 0.5603; neighbours 6 Ni at 2.26–2.30 Å, 2 P at 2.49 Å
Volume 24.8 Å³ per formula unit, formation energy -0.444 eV/atom

### Ni5P4
Space group P6_3mc (No. 186), 36 atoms in the conventional cell
Cell: a = 6.765 Å, c = 10.910 Å
Ni ×6 at 0.9191 0.4596 0.3789; neighbours 5 P at 2.29–2.46 Å, 5 Ni at 2.47–2.62 Å
Ni ×2 at 0.0000 0.0000 0.2015; neighbours 4 P at 2.15–2.18 Å, 3 Ni at 2.46 Å
Ni ×6 at 0.7925 0.2075 0.7374; neighbours 4 P at 2.27–2.44 Å, 7 Ni at 2.46–2.65 Å
Ni ×6 at 0.4625 0.5375 0.5888; neighbours 5 P at 2.28–2.41 Å, 5 Ni at 2.47–2.65 Å
P ×2 at 0.6667 0.3333 0.5588; neighbours 9 Ni at 2.41–2.46 Å
P ×2 at 0.0000 0.0000 0.5015; neighbours 1 Ni at 2.18 Å, 3 P at 2.19 Å
P ×6 at 0.8215 0.1785 0.9430; neighbours 1 P at 2.19 Å, 5 Ni at 2.27–2.32 Å
P ×6 at 0.1815 0.8185 0.7312; neighbours 7 Ni at 2.15–2.31 Å
Volume 108.1 Å³ per formula unit, formation energy -0.498 eV/atom

### Ni8P3
Space group R-3c (No. 167), 132 atoms in the conventional cell
Cell: a = 6.553 Å, c = 37.681 Å
Ni ×36 at 0.6653 0.5676 0.7200; neighbours 3 P at 2.24–2.33 Å, 10 Ni at 2.49–2.97 Å
Ni ×36 at 0.9726 0.6730 0.8166; neighbours 4 P at 2.22–2.51 Å, 9 Ni at 2.46–2.97 Å
Ni ×12 at 0.6667 0.3333 0.7746; neighbours 4 P at 2.21–2.42 Å, 9 Ni at 2.57–2.65 Å
Ni ×12 at 0.3333 0.6667 0.9478; neighbours 4 P at 2.26–2.39 Å, 7 Ni at 2.34–2.57 Å
P ×18 at 0.6824 0.0000 0.7500; neighbours 10 Ni at 2.24–2.51 Å
P ×12 at 0.6667 0.3333 0.6745; neighbours 10 Ni at 2.26–2.41 Å
P ×6 at 0.6667 0.3333 0.8333; neighbours 8 Ni at 2.21 Å
Volume 116.8 Å³ per formula unit, formation energy -0.490 eV/atom

### Ni12P5
Space group I4/m (No. 87), 34 atoms in the conventional cell
Cell: a = 8.612 Å, c = 4.999 Å
Ni ×16 at 0.3835 0.6813 0.7489; neighbours 4 P at 2.21–2.44 Å, 8 Ni at 2.49–2.69 Å
Ni ×8 at 0.5607 0.8660 0.5000; neighbours 4 P at 2.23–2.56 Å, 11 Ni at 2.53–3.08 Å
P ×2 at 0.0000 0.0000 0.0000; neighbours 8 Ni at 2.23 Å
P ×8 at 0.5873 0.8055 0.0000; neighbours 10 Ni at 2.21–2.56 Å
Volume 185.4 Å³ per formula unit, formation energy -0.513 eV/atom

### NiP2
Space group C2/c (No. 15), 12 atoms in the conventional cell
Cell: a = 6.364 Å, b = 5.601 Å, c = 5.611 Å, β = 119.60 °
Ni ×4 at 0.2500 0.2500 0.5000; neighbours 4 P at 2.20 Å, 2 Ni at 3.03 Å
P ×8 at 0.1988 0.6152 0.3360; neighbours 2 Ni at 2.20 Å, 2 P at 2.22 Å
Volume 43.5 Å³ per formula unit, formation energy -0.410 eV/atom

### Ni2P
Space group P-62m (No. 189), 9 atoms in the conventional cell
Cell: a = 5.851 Å, c = 3.335 Å
Ni ×3 at 0.5992 0.0000 0.5000; neighbours 5 P at 2.35–2.44 Å, 10 Ni at 2.60–3.09 Å
Ni ×3 at 0.7412 0.7412 0.0000; neighbours 4 P at 2.20–2.25 Å, 8 Ni at 2.60–2.65 Å
P ×2 at 0.3333 0.6667 0.0000; neighbours 9 Ni at 2.20–2.44 Å
P ×1 at 0.0000 0.0000 0.5000; neighbours 9 Ni at 2.25–2.35 Å
Volume 33.0 Å³ per formula unit, formation energy -0.527 eV/atom

### NiP
Space group Cmc2_1 (No. 36), 24 atoms in the conventional cell
Cell: a = 10.081 Å, b = 5.908 Å, c = 4.957 Å
Ni ×8 at 0.1462 0.5565 0.1146; neighbours 5 P at 2.24–2.34 Å, 4 Ni at 2.57–2.95 Å
Ni ×4 at 0.0000 0.0561 0.6434; neighbours 6 P at 2.27–2.37 Å, 4 Ni at 2.57–2.73 Å
P ×8 at 0.1610 0.8133 0.4503; neighbours 5 Ni at 2.24–2.37 Å, 1 P at 2.48 Å
P ×4 at 0.0000 0.3094 0.2982; neighbours 6 Ni at 2.27–2.29 Å, 2 P at 2.48 Å
Volume 24.6 Å³ per formula unit, formation energy -0.436 eV/atom